Reaction energies between solids at 0 K (calculated)

4 LiCl + ZrF4 ⟶ 4 LiF + ZrCl4
Formation energies (kcal/mol): LiCl -98.0; ZrF4 -458.6; LiF -148.1; ZrCl4 -236.2.
ΔE = 4×(-148.1) + 1×(-236.2) − 4×(-98.0) − 1×(-458.6) ≈ 22 ± 2 kcal/mol

2 RbBr + BaTe ⟶ Rb2Te + BaBr2
Formation energies (kcal/mol): RbBr -93; BaTe -97; Rb2Te -81; BaBr2 -179.
ΔE = 1×(-81) + 1×(-179) − 2×(-93) − 1×(-97) = 23 ± 4 kcal/mol

K2Te + CdSe ⟶ K2Se + CdTe
Formation energies (kcal/mol): K2Te -82.0; CdSe -34.7; K2Se -88.6; CdTe -24.5.
ΔE = 1×(-88.6) + 1×(-24.5) − 1×(-82.0) − 1×(-34.7) ≈ 4 ± 3 kcal/mol

---

3 BeBr2 + Cd3N2 -> Be3N2 + 3 CdBr2   -163 ± 11 kcal/mol
2 CdS + ZrSe2 -> 2 CdSe + ZrS2   -11 ± 5 kcal/mol

---

Ga2S3 + Nd2Te3 → Ga2Te3 + Nd2S3   -116 ± 30 kJ/mol
GaBr3 + LaI3 → GaI3 + LaBr3   -63 ± 6 kJ/mol
2 Sr3N2 + 3 ZrO2 → 6 SrO + Zr3N4   -825 ± 60 kJ/mol

---

2 Be3N2 + 3 ZrS2 = 6 BeS + Zr3N4   8 ± 15 kcal/mol
3 CdO + Y2Se3 = 3 CdSe + Y2O3   -127 ± 8 kcal/mol
3 CdF2 + Lu2S3 = 3 CdS + 2 LuF3   -140 ± 7 kcal/mol